Relaxed crystal structure (computed, from a machine-learned potential, ±0.03 eV/atom)

### CaFeVP4O14
Space group P1 (No. 1), 21 atoms in the conventional cell
Cell: a = 4.836 Å, b = 7.012 Å, c = 8.180 Å, α = 91.43 °, β = 90.34 °, γ = 110.01 °
Ca ×1 at 0.7092 0.1978 0.8861; neighbours 7 O at 2.23–2.76 Å
V ×1 at 0.4973 0.2747 0.4923; neighbours 6 O at 1.95–2.14 Å
Fe ×1 at 0.5014 0.7066 0.0138; neighbours 6 O at 1.92–2.23 Å
P ×1 at 0.8907 0.4858 0.1895; neighbours 4 O at 1.48–1.63 Å
P ×1 at 0.1250 0.9132 0.7815; neighbours 4 O at 1.51–1.58 Å
P ×1 at 0.8879 0.0778 0.2814; neighbours 4 O at 1.50–1.64 Å
P ×1 at 0.1337 0.5209 0.6747; neighbours 4 O at 1.49–1.58 Å
O ×1 at 0.2088 0.1302 0.3241; neighbours 1 P at 1.50 Å, 1 V at 1.95 Å
O ×1 at 0.2784 0.1131 0.7000; neighbours 1 P at 1.52 Å, 1 V at 2.14 Å, 1 Ca at 2.47 Å
O ×1 at 0.7060 0.5044 0.0405; neighbours 1 P at 1.54 Å, 1 Fe at 2.00 Å, 1 Ca at 2.47 Å
O ×1 at 0.7533 0.4902 0.3508; neighbours 1 P at 1.48 Å, 1 V at 2.00 Å
O ×1 at 0.8097 0.3870 0.6651; neighbours 1 P at 1.53 Å, 1 V at 2.00 Å, 1 Ca at 2.23 Å
O ×1 at 0.7049 0.0879 0.4276; neighbours 1 P at 1.51 Å, 1 V at 1.97 Å
O ×1 at 0.8761 0.2526 0.1549; neighbours 2 P at 1.63 Å, 1 Ca at 2.31 Å
O ×1 at 0.1380 0.7456 0.6517; neighbours 2 P at 1.58 Å
O ×1 at 0.3112 0.9050 0.9315; neighbours 1 P at 1.53 Å, 1 Fe at 2.04 Å, 1 Ca at 2.32 Å
O ×1 at 0.2084 0.6166 0.1795; neighbours 1 P at 1.50 Å, 1 Fe at 1.92 Å
O ×1 at 0.2408 0.5045 0.8476; neighbours 1 P at 1.52 Å, 1 Fe at 2.03 Å, 1 Ca at 2.76 Å
O ×1 at 0.3137 0.4769 0.5413; neighbours 1 P at 1.49 Å, 1 V at 1.95 Å
O ×1 at 0.7695 0.8919 0.1714; neighbours 1 P at 1.50 Å, 1 Fe at 1.94 Å
O ×1 at 0.8112 0.8841 0.8279; neighbours 1 P at 1.51 Å, 1 Fe at 2.23 Å, 1 Ca at 2.45 Å
Volume 260.5 Å³ per formula unit, formation energy -2.584 eV/atom

Relaxed crystal structures (±0.05 eV/atom)

La2ZnSb3
Space group Cm (No. 8), 12 atoms in the conventional cell
Cell: a = 23.479 Å, b = 4.250 Å, c = 3.435 Å, β = 98.20 °
La ×2 at 0.9516 0.0000 0.6966; neighbours 8 Sb at 3.35–3.45 Å, 5 La at 3.43–4.25 Å, 2 Zn at 3.91 Å
La ×2 at 0.6314 0.5000 0.8853; neighbours 8 Sb at 3.31–3.46 Å, 5 La at 3.43–4.25 Å
Zn ×2 at 0.8006 0.0000 0.0493; neighbours 4 Sb at 2.64–2.68 Å, 2 La at 3.91 Å
Sb ×2 at 0.7118 0.0000 0.4628; neighbours 2 Zn at 2.68 Å, 4 La at 3.31 Å
Sb ×2 at 0.8680 0.5000 0.1154; neighbours 2 Zn at 2.64 Å, 4 La at 3.35 Å
Sb ×2 at 0.0412 0.5000 0.2906; neighbours 8 La at 3.42–3.46 Å
Volume 169.6 Å³ per formula unit, formation energy -0.776 eV/atom

OsPtAl2
Space group P4/mmm (No. 123), 4 atoms in the conventional cell
Cell: a = 4.170 Å, c = 3.125 Å
Al ×2 at 0.5000 0.0000 0.0000; neighbours 4 Os at 2.61 Å, 4 Pt at 2.61 Å, 4 Al at 2.95 Å
Os ×1 at 0.5000 0.5000 0.5000; neighbours 8 Al at 2.61 Å, 4 Pt at 2.95 Å, 2 Os at 3.13 Å
Pt ×1 at 0.0000 0.0000 0.5000; neighbours 8 Al at 2.61 Å, 4 Os at 2.95 Å, 2 Pt at 3.13 Å
Volume 54.3 Å³ per formula unit, formation energy -0.761 eV/atom